Relaxed crystal structures (calculated, machine-learned potential, ±0.05 eV/atom)

MgNiLaCrO6
Space group Pc (No. 7), 20 atoms in the conventional cell
Cell: a = 5.245 Å, b = 5.359 Å, c = 9.165 Å, β = 124.64 °
La ×2 at 0.7442 0.6990 0.7492; neighbours 12 O at 2.36–3.21 Å
Mg ×2 at 0.2790 0.2023 0.7583; neighbours 6 O at 2.07–2.41 Å
Cr ×2 at 0.0063 0.7703 0.5006; neighbours 6 O at 1.75–2.04 Å
Ni ×2 at 0.5024 0.7470 0.0002; neighbours 6 O at 1.97–2.14 Å
O ×2 at 0.1730 0.1965 0.2413; neighbours 1 Cr at 1.86 Å, 1 Ni at 2.01 Å, 1 Mg at 2.19 Å, 2 La at 2.36–3.01 Å
O ×2 at 0.7324 0.9948 0.9458; neighbours 1 Cr at 1.75 Å, 1 Ni at 2.04 Å, 1 Mg at 2.28 Å, 2 La at 2.43–3.20 Å
O ×2 at 0.3195 0.9706 0.5474; neighbours 1 Cr at 1.80 Å, 1 Ni at 1.97 Å, 1 Mg at 2.41 Å, 2 La at 2.41–3.21 Å
O ×2 at 0.6345 0.4380 0.9424; neighbours 1 Ni at 1.98 Å, 1 Cr at 2.04 Å, 1 Mg at 2.08 Å, 2 La at 2.56–2.63 Å
O ×2 at 0.2172 0.4593 0.5547; neighbours 1 Cr at 1.90 Å, 1 Ni at 2.14 Å, 1 Mg at 2.19 Å, 2 La at 2.61 Å
O ×2 at 0.8913 0.7360 0.2600; neighbours 1 Cr at 1.94 Å, 1 Mg at 2.07 Å, 1 Ni at 2.08 Å, 2 La at 2.44–3.11 Å
Volume 106.0 Å³ per formula unit, formation energy -2.375 eV/atom

---

HfMnRh2
Space group Fm-3m (No. 225), 16 atoms in the conventional cell
Cell: a = 6.280 Å
Hf ×4 at 0.0000 0.0000 0.0000; neighbours 8 Rh at 2.72 Å, 6 Mn at 3.14 Å
Mn ×4 at 0.0000 0.0000 0.5000; neighbours 8 Rh at 2.72 Å, 6 Hf at 3.14 Å
Rh ×8 at 0.7500 0.2500 0.2500; neighbours 4 Mn at 2.72 Å, 4 Hf at 2.72 Å, 6 Rh at 3.14 Å
Volume 61.9 Å³ per formula unit, formation energy -0.786 eV/atom
Same arrangement of atoms: ScVRu2, NbNi2Al, Sc2TcPd, Ti2TcPd

* * *

Relaxed crystal structure

### Sm2Fe17H3
Space group R-3m (No. 166), 66 atoms in the conventional cell
Cell: a = 8.601 Å, c = 12.407 Å
Sm ×6 at 0.6667 0.3333 0.9907; neighbours 3 H at 2.49 Å, 19 Fe at 3.05–3.31 Å
Fe ×9 at 0.1667 0.8333 0.8333; neighbours 10 Fe at 2.43–2.63 Å, 2 Sm at 3.31 Å
Fe ×18 at 0.2850 0.2850 0.0000; neighbours 1 H at 1.85 Å, 10 Fe at 2.43–2.73 Å, 2 Sm at 3.10 Å
Fe ×18 at 0.4984 0.5016 0.8442; neighbours 1 H at 1.93 Å, 9 Fe at 2.47–2.67 Å, 3 Sm at 3.10–3.26 Å
Fe ×6 at 0.6667 0.3333 0.2365; neighbours 13 Fe at 2.40–2.73 Å, 1 Sm at 3.05 Å
H ×9 at 0.5000 0.5000 0.0000; neighbours 4 Fe at 1.85–1.93 Å, 2 Sm at 2.49 Å
Volume 264.9 Å³ per formula unit, formation energy -0.024 eV/atom